Crystal structures (computed, from a machine-learned potential, ±0.03 eV/atom)

### MgCo2O4
Space group Pmmn (No. 59), 28 atoms in the conventional cell, origin choice 2
Cell: a = 5.538 Å, b = 9.908 Å, c = 4.803 Å
Mg ×2 at 0.7500 0.2500 0.8545; neighbours 6 O at 2.02–2.18 Å
Mg ×2 at 0.7500 0.7500 0.5290; neighbours 6 O at 2.05–2.18 Å
Co ×4 at 0.2500 0.9911 0.5081; neighbours 6 O at 1.88–1.95 Å
Co ×4 at 0.0000 0.0000 0.0000; neighbours 6 O at 1.88–1.93 Å
O ×4 at 0.2500 0.8951 0.8488; neighbours 3 Co at 1.88–1.89 Å, 1 Mg at 2.02 Å
O ×4 at 0.2500 0.0967 0.1838; neighbours 3 Co at 1.88–1.90 Å, 1 Mg at 2.05 Å
O ×8 at 0.0022 0.1075 0.6660; neighbours 3 Co at 1.90–1.95 Å, 2 Mg at 2.18 Å
Volume 65.9 Å³ per formula unit, formation energy -1.785 eV/atom

---

### MgCoO3
Space group P-1 (No. 2), 10 atoms in the conventional cell
Cell: a = 4.862 Å, b = 4.872 Å, c = 5.287 Å, α = 116.76 °, β = 90.70 °, γ = 119.24 °
Mg ×2 at 0.3561 0.7204 0.0806; neighbours 6 O at 1.99–2.18 Å
Co ×2 at 0.1647 0.3171 0.4798; neighbours 6 O at 1.83–1.90 Å
O ×2 at 0.7831 0.8256 0.2666; neighbours 2 Co at 1.83–1.90 Å, 2 Mg at 2.00–2.17 Å
O ×2 at 0.0432 0.4845 0.2673; neighbours 2 Co at 1.89 Å, 2 Mg at 1.99–2.12 Å
O ×2 at 0.4369 0.2240 0.2690; neighbours 2 Co at 1.84–1.88 Å, 2 Mg at 2.00–2.18 Å
Volume 46.6 Å³ per formula unit, formation energy -1.801 eV/atom

---

### MgCo2O4
Space group C2/m (No. 12), 28 atoms in the conventional cell
Cell: a = 13.550 Å, b = 2.830 Å, c = 8.910 Å, β = 130.25 °
Mg ×4 at 0.6729 0.0000 0.6612; neighbours 5 O at 1.99–2.04 Å
Co ×4 at 0.8654 0.5000 0.6832; neighbours 6 O at 1.84–2.07 Å
Co ×4 at 0.8546 0.0000 0.0256; neighbours 6 O at 1.87–2.00 Å
O ×4 at 0.1318 0.0000 0.1780; neighbours 3 Co at 1.86–1.94 Å, 1 Mg at 2.04 Å
O ×4 at 0.0396 0.5000 0.8108; neighbours 3 Co at 1.84–1.87 Å
O ×4 at 0.8342 0.0000 0.5023; neighbours 3 Co at 1.97–2.07 Å, 2 Mg at 1.99 Å
O ×4 at 0.7222 0.5000 0.8585; neighbours 3 Co at 1.88–2.00 Å, 2 Mg at 2.01 Å
Volume 65.2 Å³ per formula unit, formation energy -1.630 eV/atom

---

### MgCo4O8
Space group R-3m (No. 166), 39 atoms in the conventional cell
Cell: a = 5.562 Å, c = 14.392 Å
Mg ×3 at 0.0000 0.0000 0.5000; neighbours 6 O at 2.11 Å
Co ×9 at 0.1667 0.8333 0.3333; neighbours 6 O at 1.86–1.88 Å
Co ×3 at 0.3333 0.6667 0.6667; neighbours 6 O at 1.91 Å
O ×18 at 0.1638 0.8362 0.5975; neighbours 3 Co at 1.88–1.91 Å, 1 Mg at 2.11 Å
O ×6 at 0.6667 0.3333 0.6021; neighbours 3 Co at 1.86 Å
Volume 128.5 Å³ per formula unit, formation energy -1.408 eV/atom
Same arrangement of atoms: MgTi4O8, MgNi4S8, ZnMn4O8, MgFe4S8

---

### MgCo7O12
Space group P1 (No. 1), 20 atoms in the conventional cell
Cell: a = 4.815 Å, b = 4.845 Å, c = 9.355 Å, α = 81.03 °, β = 83.37 °, γ = 60.52 °
Mg ×1 at 0.8256 0.8558 0.0095; neighbours 6 O at 1.97–2.14 Å
Co ×1 at 0.1931 0.9010 0.7484; neighbours 6 O at 1.86–2.01 Å
Co ×1 at 0.5046 0.4890 0.0089; neighbours 6 O at 1.85–2.05 Å
Co ×1 at 0.4641 0.7573 0.2571; neighbours 6 O at 1.79–2.12 Å
Co ×1 at 0.5463 0.0256 0.4794; neighbours 6 O at 1.85–2.41 Å
Co ×1 at 0.8611 0.5625 0.7477; neighbours 6 O at 1.85–2.00 Å
Co ×1 at 0.1359 0.4226 0.2530; neighbours 6 O at 1.81–2.02 Å
Co ×1 at 0.5202 0.2383 0.7507; neighbours 6 O at 1.85–2.03 Å
O ×1 at 0.1823 0.7538 0.1295; neighbours 3 Co at 1.85–1.92 Å, 1 Mg at 1.97 Å
O ×1 at 0.1870 0.0660 0.3717; neighbours 3 Co at 1.82–2.01 Å
O ×1 at 0.5331 0.5995 0.6463; neighbours 4 Co at 1.85–2.41 Å
O ×1 at 0.5264 0.8442 0.8648; neighbours 4 Co at 1.89–2.05 Å, 1 Mg at 2.11 Å
O ×1 at 0.7797 0.5063 0.1290; neighbours 3 Co at 1.85–2.02 Å, 1 Mg at 1.97 Å
O ×1 at 0.7903 0.7122 0.3586; neighbours 3 Co at 1.83–1.86 Å
O ×1 at 0.2154 0.2490 0.6425; neighbours 4 Co at 1.85–2.07 Å
O ×1 at 0.1881 0.5508 0.8665; neighbours 4 Co at 1.88–2.02 Å, 1 Mg at 2.14 Å
O ×1 at 0.4484 0.1607 0.1235; neighbours 3 Co at 1.88–2.12 Å, 1 Mg at 2.01 Å
O ×1 at 0.4223 0.4325 0.3585; neighbours 3 Co at 1.79–1.96 Å
O ×1 at 0.8538 0.9300 0.6446; neighbours 4 Co at 1.87–2.10 Å
O ×1 at 0.8296 0.2144 0.8667; neighbours 4 Co at 1.89–2.01 Å, 1 Mg at 2.03 Å
Volume 187.5 Å³ per formula unit, formation energy -1.263 eV/atom

---

### MgCo2O4
Space group Cm (No. 8), 112 atoms in the conventional cell
Cell: a = 9.966 Å, b = 5.741 Å, c = 19.051 Å, β = 100.38 °
Mg ×2 at 0.8496 0.0000 0.0305; neighbours 4 O at 1.92–2.01 Å
Mg ×2 at 0.8761 0.5000 0.1250; neighbours 6 O at 1.99–2.03 Å
Mg ×2 at 0.1003 0.5000 0.2810; neighbours 4 O at 1.92–2.01 Å
Mg ×2 at 0.1258 0.0000 0.3735; neighbours 6 O at 1.98–2.04 Å
Mg ×2 at 0.8751 0.0000 0.6249; neighbours 6 O at 2.01–2.04 Å
Mg ×2 at 0.9997 0.0000 0.4985; neighbours 6 O at 2.01–2.05 Å
Mg ×2 at 0.1249 0.5000 0.8763; neighbours 6 O at 1.99–2.02 Å
Mg ×2 at 0.2501 0.5000 0.7509; neighbours 6 O at 2.01–2.05 Å
Co ×4 at 0.6240 0.7526 0.1249; neighbours 6 O at 1.88–1.96 Å
Co ×2 at 0.7505 0.5000 0.2503; neighbours 6 O at 1.87–1.96 Å
Co ×2 at 0.8505 0.5000 0.5332; neighbours 4 O at 1.83–1.92 Å
Co ×4 at 0.8736 0.2528 0.3738; neighbours 6 O at 1.88–1.94 Å
Co ×2 at 0.9008 0.0000 0.2187; neighbours 4 O at 1.87–1.96 Å
Co ×2 at 0.0999 0.0000 0.7831; neighbours 4 O at 1.83–1.92 Å
Co ×4 at 0.1252 0.7500 0.6249; neighbours 6 O at 1.90–1.94 Å
Co ×2 at 0.1498 0.5000 0.4664; neighbours 4 O at 1.83–1.92 Å
Co ×4 at 0.3754 0.7503 0.8759; neighbours 6 O at 1.89–1.95 Å
Co ×2 at 0.9000 0.5000 0.7173; neighbours 4 O at 1.83–1.92 Å
Co ×2 at 0.0001 0.5000 0.0019; neighbours 6 O at 1.88–1.95 Å
Co ×2 at 0.1506 0.0000 0.9698; neighbours 4 O at 1.88–1.98 Å
O ×4 at 0.9529 0.7280 0.0642; neighbours 2 Co at 1.88 Å, 2 Mg at 1.92–1.99 Å
O ×2 at 0.0679 0.5000 0.1782; neighbours 2 Co at 1.89 Å, 2 Mg at 1.93–2.00 Å
O ×2 at 0.6714 0.0000 0.0663; neighbours 3 Co at 1.91 Å, 1 Mg at 2.01 Å
O ×2 at 0.0753 0.0000 0.1845; neighbours 4 Co at 1.96 Å
O ×4 at 0.7031 0.7252 0.3128; neighbours 2 Co at 1.87 Å, 2 Mg at 1.92–1.98 Å
O ×4 at 0.7990 0.7343 0.1869; neighbours 3 Co at 1.87–1.93 Å, 1 Mg at 2.03 Å
O ×2 at 0.8192 0.5000 0.4313; neighbours 3 Co at 1.91–1.93 Å, 1 Mg at 2.04 Å
O ×2 at 0.6811 0.5000 0.0701; neighbours 3 Co at 1.88–1.93 Å, 1 Mg at 2.03 Å
O ×2 at 0.9205 0.5000 0.3152; neighbours 3 Co at 1.91 Å, 1 Mg at 2.01 Å
O ×4 at 0.9498 0.2408 0.5659; neighbours 2 Co at 1.83–1.90 Å, 2 Mg at 2.01 Å
O ×2 at 0.8164 0.0000 0.4296; neighbours 3 Co at 1.91–1.94 Å, 1 Mg at 2.05 Å
O ×4 at 0.0511 0.2427 0.4318; neighbours 2 Co at 1.83–1.91 Å, 2 Mg at 2.01 Å
O ×2 at 0.0693 0.0000 0.6812; neighbours 3 Co at 1.91–1.93 Å, 1 Mg at 2.04 Å
O ×2 at 0.9294 0.0000 0.3189; neighbours 3 Co at 1.88–1.93 Å, 1 Mg at 2.04 Å
O ×2 at 0.1815 0.0000 0.5685; neighbours 3 Co at 1.92 Å, 1 Mg at 2.05 Å
O ×2 at 0.0686 0.5000 0.6814; neighbours 3 Co at 1.92 Å, 1 Mg at 2.04 Å
O ×4 at 0.1995 0.7434 0.8176; neighbours 2 Co at 1.83–1.90 Å, 2 Mg at 2.01 Å
O ×4 at 0.3008 0.7411 0.6839; neighbours 2 Co at 1.83–1.90 Å, 2 Mg at 2.01 Å
O ×2 at 0.3175 0.5000 0.9278; neighbours 2 Co at 1.89 Å, 2 Mg at 1.92–1.99 Å
O ×2 at 0.1811 0.5000 0.5686; neighbours 3 Co at 1.92–1.93 Å, 1 Mg at 2.04 Å
O ×2 at 0.9332 0.0000 0.8200; neighbours 3 Co at 1.92–1.94 Å, 1 Mg at 2.05 Å
O ×2 at 0.3266 0.0000 0.9357; neighbours 4 Co at 1.95–1.98 Å
O ×4 at 0.0484 0.7325 0.9385; neighbours 3 Co at 1.88–1.92 Å, 1 Mg at 2.02 Å
O ×2 at 0.9326 0.5000 0.8194; neighbours 3 Co at 1.91–1.94 Å, 1 Mg at 2.02 Å
Volume 67.0 Å³ per formula unit, formation energy -1.768 eV/atom